## Relaxed crystal structures (calculated, from a machine-learned potential, ±3 kJ/mol per atom)

### K3Bi5P6O24
Space group C2/c (No. 15), 152 atoms in the conventional cell
Cell: a = 17.536 Å, b = 6.926 Å, c = 18.629 Å, β = 113.55 °
K ×4 at 0.5000 0.1968 0.7500
K ×8 at 0.0762 0.5977 0.5718
Bi ×8 at 0.3639 0.5983 0.0283
Bi ×8 at 0.2255 0.3967 0.7970
Bi ×4 at 0.5000 0.3470 0.2500
P ×8 at 0.5707 0.4166 0.1167
P ×8 at 0.2177 0.9036 0.8509
P ×8 at 0.3719 0.9179 0.5923
O ×8 at 0.6157 0.7599 0.9570
O ×8 at 0.5011 0.4487 0.6169
O ×8 at 0.5787 0.8822 0.8168
O ×8 at 0.4082 0.1099 0.5787
O ×8 at 0.2186 0.4338 0.9145
O ×8 at 0.9470 0.8078 0.4595
O ×8 at 0.4120 0.2729 0.3152
O ×8 at 0.7353 0.1551 0.0641
O ×8 at 0.6292 0.5415 0.3418
O ×8 at 0.7607 0.4255 0.3283
O ×8 at 0.1464 0.9501 0.6294
O ×8 at 0.2878 0.2426 0.7084
Volume 518.5 Å³ per formula unit, formation energy -8080 kJ/mol

### Sr2RuO6
Space group P2_1 (No. 4), 18 atoms in the conventional cell
Cell: a = 6.968 Å, b = 4.127 Å, c = 9.329 Å, β = 105.84 °
Sr ×2 at 0.7498 0.7618 0.0764
Sr ×2 at 0.2511 0.7383 0.5769
Ru ×2 at 0.7511 0.5002 0.7502
O ×2 at 0.0148 0.5215 0.7058
O ×2 at 0.8549 0.2708 0.9109
O ×2 at 0.0719 0.2254 0.6348
O ×2 at 0.3554 0.2269 0.4108
O ×2 at 0.5717 0.2763 0.1356
O ×2 at 0.5134 0.9789 0.2049
Volume 129.1 Å³ per formula unit, formation energy -1413 kJ/mol

### BiIrSe
Space group P2_13 (No. 198), 12 atoms in the conventional cell
Cell: a = 6.276 Å
Bi ×4 at 0.6303 0.1303 0.3697
Ir ×4 at 0.9859 0.4859 0.0141
Se ×4 at 0.3789 0.8789 0.6211
Volume 61.8 Å³ per formula unit, formation energy -88 kJ/mol

ErI3O10
Space group P2_1/c (No. 14), 56 atoms in the conventional cell
Cell: a = 7.365 Å, b = 10.642 Å, c = 13.112 Å, β = 121.57 °
Er ×4; neighbours 8 O at 2.20–3.15 Å
I ×4; neighbours 3 O at 1.83–2.40 Å, 1 I at 3.31 Å
I ×4; neighbours 3 O at 1.85–2.45 Å, 1 I at 3.31 Å
I ×4; neighbours 3 O at 1.94–2.30 Å
O ×4; neighbours 1 O at 1.46 Å, 1 Er at 2.27 Å, 1 I at 2.40 Å
O ×4; neighbours 2 I at 1.94–2.30 Å, 1 Er at 2.42 Å
O ×4; neighbours 1 O at 1.43 Å, 1 Er at 2.38 Å, 1 I at 2.45 Å
O ×4; neighbours 1 I at 1.87 Å, 1 Er at 2.32 Å
O ×4; neighbours 1 I at 1.87 Å, 1 Er at 2.29 Å
O ×4; neighbours 1 I at 1.85 Å, 1 Er at 2.20 Å
O ×4; neighbours 1 O at 1.28 Å
O ×4; neighbours 1 I at 1.83 Å, 1 Er at 2.26 Å
O ×4; neighbours 1 O at 1.46 Å, 1 I at 1.98 Å, 1 Er at 3.15 Å
O ×4; neighbours 2 O at 1.28–1.43 Å
Volume 218.9 Å³ per formula unit, formation energy -804 kJ/mol

CaTiSi2O6
Space group C2/c (No. 15), 40 atoms in the conventional cell
Cell: a = 9.999 Å, b = 8.964 Å, c = 5.171 Å, β = 102.89 °
Ca ×4; neighbours 8 O at 2.33–2.66 Å
Ti ×4; neighbours 6 O at 2.12–2.22 Å
Si ×8; neighbours 4 O at 1.58–1.68 Å
O ×8; neighbours 2 Si at 1.67 Å, 2 Ca at 2.63–2.66 Å
O ×8; neighbours 1 Si at 1.58 Å, 1 Ti at 2.12 Å, 1 Ca at 2.33 Å
O ×8; neighbours 1 Si at 1.60 Å, 2 Ti at 2.16–2.22 Å, 1 Ca at 2.36 Å
Volume 113.0 Å³ per formula unit, formation energy -3035 kJ/mol

La8ScTi6NbO28
Space group Pc (No. 7), 88 atoms in the conventional cell
Cell: a = 5.542 Å, b = 7.799 Å, c = 26.133 Å, β = 90.67 °
La ×2; neighbours 10 O at 2.37–3.37 Å
La ×2; neighbours 9 O at 2.46–3.16 Å
La ×2; neighbours 12 O at 2.42–3.15 Å
La ×2; neighbours 12 O at 2.43–3.15 Å
La ×2; neighbours 12 O at 2.39–3.34 Å
La ×2; neighbours 12 O at 2.39–3.36 Å
La ×2; neighbours 7 O at 2.40–2.53 Å
La ×2; neighbours 7 O at 2.36–2.61 Å
Sc ×2; neighbours 6 O at 2.00–2.21 Å
Ti ×2; neighbours 6 O at 1.79–2.26 Å
Ti ×2; neighbours 6 O at 1.82–2.22 Å
Ti ×2; neighbours 6 O at 1.82–2.21 Å
Ti ×2; neighbours 6 O at 1.81–2.25 Å
Ti ×2; neighbours 6 O at 1.83–2.21 Å
Ti ×2; neighbours 6 O at 1.77–2.27 Å
Nb ×2; neighbours 6 O at 1.83–2.26 Å
O ×2; neighbours 1 Ti at 1.89 Å, 3 La at 2.46–2.49 Å
O ×2; neighbours 1 Nb at 1.92 Å, 3 La at 2.53–2.63 Å
O ×2; neighbours 2 Ti at 1.95–2.03 Å, 2 La at 2.53–2.70 Å
O ×2; neighbours 1 Nb at 1.95 Å, 1 Sc at 2.09 Å, 2 La at 2.61–2.74 Å
O ×2; neighbours 1 Ti at 1.79 Å, 1 Sc at 2.21 Å, 3 La at 2.66–3.32 Å
O ×2; neighbours 2 Ti at 1.82–2.21 Å, 3 La at 2.66–3.30 Å
O ×2; neighbours 2 Ti at 1.82–2.27 Å, 3 La at 2.62–3.34 Å
O ×2; neighbours 1 Ti at 1.81 Å, 1 Nb at 2.26 Å, 3 La at 2.69–3.36 Å
O ×2; neighbours 2 Ti at 1.94–2.26 Å, 4 La at 2.47–3.14 Å
O ×2; neighbours 2 Ti at 1.96–2.22 Å, 4 La at 2.47–3.15 Å
O ×2; neighbours 2 Ti at 1.93–2.00 Å, 2 La at 2.39–2.52 Å
O ×2; neighbours 1 Ti at 1.93 Å, 1 Nb at 2.09 Å, 2 La at 2.39–2.55 Å
O ×2; neighbours 2 Ti at 1.98–2.21 Å, 4 La at 2.48–3.13 Å
O ×2; neighbours 2 Ti at 1.93–2.25 Å, 4 La at 2.50–3.12 Å
O ×2; neighbours 1 Sc at 2.00 Å, 3 La at 2.36–2.40 Å
O ×2; neighbours 1 Ti at 1.85 Å, 3 La at 2.47–2.49 Å
O ×2; neighbours 2 Ti at 2.00–2.02 Å, 3 La at 2.42–3.15 Å
O ×2; neighbours 2 Ti at 2.01 Å, 3 La at 2.43–3.14 Å
O ×2; neighbours 1 Ti at 1.77 Å, 3 La at 2.42–2.93 Å
O ×2; neighbours 1 Nb at 1.83 Å, 2 La at 2.37–2.48 Å
O ×2; neighbours 1 Sc at 2.01 Å, 3 La at 2.37–2.44 Å
O ×2; neighbours 1 Ti at 1.83 Å, 3 La at 2.46–2.51 Å
O ×2; neighbours 1 Nb at 1.95 Å, 1 Sc at 2.08 Å, 3 La at 2.58–3.37 Å
O ×2; neighbours 2 Ti at 1.97–2.04 Å, 3 La at 2.52–3.16 Å
O ×2; neighbours 2 Ti at 1.97 Å, 3 La at 2.55–3.00 Å
O ×2; neighbours 2 Ti at 1.99 Å, 3 La at 2.52–3.03 Å
O ×2; neighbours 1 Ti at 1.89 Å, 1 Sc at 2.07 Å, 2 La at 2.39–2.55 Å
O ×2; neighbours 2 Ti at 1.93–1.98 Å, 2 La at 2.40–2.53 Å
Volume 564.7 Å³ per formula unit, formation energy -15446 kJ/mol